Relaxed crystal structures (computed, ±5 kJ/mol per atom)

### LuNiGa2
Space group Cmcm (No. 63), 16 atoms in the conventional cell
Cell: a = 4.069 Å, b = 9.775 Å, c = 6.546 Å
Lu ×4 at 0.5000 0.4265 0.2500; neighbours 5 Ni at 2.76–3.53 Å, 10 Ga at 2.91–3.19 Å, 4 Lu at 3.57–4.07 Å
Ga ×8 at 0.5000 0.1404 0.0525; neighbours 3 Ni at 2.47–2.50 Å, 4 Ga at 2.59–3.03 Å, 5 Lu at 2.91–3.19 Å
Ni ×4 at 0.0000 0.2090 0.2500; neighbours 6 Ga at 2.47–2.50 Å, 5 Lu at 2.76–3.53 Å
Volume 65.1 Å³ per formula unit, formation energy -276 kJ/mol

### NaLiCuP3O9
Space group P2_12_12_1 (No. 19), 60 atoms in the conventional cell
Cell: a = 8.699 Å, b = 8.789 Å, c = 9.442 Å
Na ×4 at 0.8534 0.1436 0.8861; neighbours 6 O at 2.30–2.50 Å
Li ×4 at 0.9410 0.3129 0.6680; neighbours 4 O at 1.85–1.94 Å
Cu ×4 at 0.8643 0.9017 0.6085; neighbours 5 O at 2.11–2.39 Å
P ×4 at 0.8151 0.5806 0.8170; neighbours 4 O at 1.49–1.60 Å
P ×4 at 0.8411 0.7982 0.0542; neighbours 4 O at 1.48–1.61 Å
P ×4 at 0.9656 0.2966 0.1930; neighbours 4 O at 1.48–1.61 Å
O ×4 at 0.7922 0.6440 0.9747; neighbours 2 P at 1.60 Å
O ×4 at 0.8000 0.1472 0.6290; neighbours 1 P at 1.49 Å, 1 Li at 1.94 Å, 1 Cu at 2.24 Å, 1 Na at 2.47 Å
O ×4 at 0.8702 0.4206 0.8281; neighbours 1 P at 1.49 Å, 1 Li at 1.89 Å, 1 Cu at 2.39 Å, 1 Na at 2.50 Å
O ×4 at 0.8547 0.4260 0.2578; neighbours 2 P at 1.58–1.61 Å
O ×4 at 0.9203 0.9018 0.9548; neighbours 1 P at 1.48 Å, 1 Li at 1.85 Å, 1 Na at 2.30 Å
O ×4 at 0.9121 0.6872 0.7330; neighbours 1 P at 1.49 Å, 1 Li at 1.93 Å, 1 Cu at 2.26 Å, 1 Na at 2.36 Å
O ×4 at 0.8715 0.1754 0.1281; neighbours 1 P at 1.48 Å, 1 Cu at 2.17 Å, 1 Na at 2.31 Å
O ×4 at 0.9133 0.8735 0.3911; neighbours 1 P at 1.48 Å, 1 Cu at 2.11 Å, 1 Na at 2.33 Å
O ×4 at 0.9599 0.7294 0.1645; neighbours 2 P at 1.59–1.61 Å
Volume 180.5 Å³ per formula unit, formation energy -3324 kJ/mol

### MgZnNiLa2O6
Space group P1 (No. 1), 11 atoms in the conventional cell
Cell: a = 5.539 Å, b = 5.546 Å, c = 5.723 Å, α = 80.77 °, β = 64.34 °, γ = 62.14 °
La ×1 at 0.7566 0.6832 0.8283; neighbours 8 O at 2.39–3.16 Å
La ×1 at 0.2305 0.3950 0.1716; neighbours 8 O at 2.36–3.19 Å
Mg ×1 at 0.3880 0.8268 0.4573; neighbours 5 O at 1.97–2.34 Å
Zn ×1 at 0.6080 0.2042 0.5259; neighbours 4 O at 1.93–2.08 Å
Ni ×1 at 0.0038 0.0557 0.9697; neighbours 5 O at 2.01–2.14 Å
O ×1 at 0.7794 0.8016 0.4009; neighbours 1 Mg at 1.99 Å, 1 Zn at 2.08 Å, 2 La at 2.39–2.43 Å
O ×1 at 0.6946 0.1442 0.8283; neighbours 1 Zn at 1.93 Å, 1 Ni at 2.03 Å, 3 La at 2.36–3.16 Å
O ×1 at 0.6954 0.4090 0.2160; neighbours 1 Zn at 1.95 Å, 1 Ni at 2.10 Å, 1 Mg at 2.34 Å, 3 La at 2.47–2.83 Å
O ×1 at 0.1974 0.2313 0.6218; neighbours 1 Zn at 2.03 Å, 1 Ni at 2.14 Å, 1 Mg at 2.15 Å, 2 La at 2.52–2.55 Å
O ×1 at 0.2281 0.6805 0.7949; neighbours 1 Mg at 1.97 Å, 1 Ni at 2.01 Å, 3 La at 2.46–3.02 Å
O ×1 at 0.2754 0.9494 0.1615; neighbours 1 Mg at 1.97 Å, 1 Ni at 2.05 Å, 3 La at 2.37–3.19 Å
Volume 139.9 Å³ per formula unit, formation energy -2812 kJ/mol

### Mg2Fe3O8
Space group P6_3mc (No. 186), 26 atoms in the conventional cell
Cell: a = 5.696 Å, c = 9.216 Å
Mg ×2 at 0.3333 0.6667 0.5229; neighbours 6 O at 2.06–2.08 Å
Mg ×2 at 0.3333 0.6667 0.9223; neighbours 4 O at 1.91–1.98 Å
Fe ×6 at 0.8360 0.1640 0.7455; neighbours 6 O at 1.84–1.95 Å
O ×6 at 0.1587 0.3173 0.6448; neighbours 2 Fe at 1.84 Å, 1 Mg at 2.06 Å
O ×6 at 0.4813 0.9626 0.3628; neighbours 2 Mg at 1.91–2.08 Å, 2 Fe at 1.91 Å
O ×2 at 0.0000 0.0000 0.8524; neighbours 3 Fe at 1.89 Å
O ×2 at 0.6667 0.3333 0.6367; neighbours 3 Fe at 1.95 Å, 1 Mg at 1.98 Å
Volume 129.5 Å³ per formula unit, formation energy -2291 kJ/mol
Same arrangement of atoms: Mg2Ni3O8, Ca2Sn3O8, Zn2Ni3O8, Mg2Cr3O8

### Li2Ni3Si4O12
Space group Pnma (No. 62), 84 atoms in the conventional cell
Cell: a = 7.408 Å, b = 9.787 Å, c = 13.182 Å
Li ×4 at 0.5426 0.2500 0.1384; neighbours 6 O at 1.98–2.33 Å
Li ×4 at 0.7430 0.2500 0.5031; neighbours 4 O at 1.94–2.12 Å
Si ×8 at 0.6844 0.5376 0.6197; neighbours 4 O at 1.59–1.64 Å
Si ×8 at 0.7189 0.0386 0.3376; neighbours 4 O at 1.60–1.63 Å
Ni ×4 at 0.5000 0.5000 0.0000; neighbours 4 O at 1.87–1.91 Å
Ni ×4 at 0.7374 0.2500 0.7178; neighbours 4 O at 1.85–1.89 Å
Ni ×4 at 0.7417 0.2500 0.9320; neighbours 4 O at 1.86–1.87 Å
O ×8 at 0.5258 0.0831 0.3864; neighbours 2 Si at 1.62 Å
O ×8 at 0.6275 0.6068 0.9067; neighbours 1 Si at 1.60 Å, 1 Ni at 1.87 Å, 2 Li at 1.98–2.12 Å
O ×8 at 0.7160 0.3774 0.6148; neighbours 1 Si at 1.59 Å, 1 Ni at 1.85 Å, 1 Li at 1.94 Å
O ×8 at 0.7052 0.1115 0.0278; neighbours 1 Si at 1.63 Å, 2 Ni at 1.87–1.91 Å, 1 Li at 2.33 Å
O ×8 at 0.7380 0.6255 0.3263; neighbours 1 Si at 1.62 Å, 2 Ni at 1.86–1.89 Å
O ×8 at 0.7266 0.1022 0.2231; neighbours 2 Si at 1.63 Å, 1 Li at 2.28 Å
Volume 238.9 Å³ per formula unit, formation energy -4984 kJ/mol

### LiFeSi4O10
Space group P4/ncc (No. 130), 64 atoms in the conventional cell, origin choice 2
Cell: a = 7.310 Å, c = 14.665 Å
Li ×4 at 0.7500 0.7500 0.0592; neighbours 4 O at 2.25 Å
Fe ×4 at 0.7500 0.2500 0.0000; neighbours 4 O at 1.93 Å
Si ×16 at 0.4825 0.6081 0.3540; neighbours 4 O at 1.60 Å
O ×16 at 0.4904 0.3245 0.1294; neighbours 2 Si at 1.60 Å
O ×16 at 0.4542 0.6675 0.0723; neighbours 1 Si at 1.61 Å, 1 Fe at 1.93 Å, 1 Li at 2.25 Å
O ×8 at 0.5781 0.0781 0.2500; neighbours 2 Si at 1.60 Å
Volume 195.9 Å³ per formula unit, formation energy -4326 kJ/mol
Same arrangement of atoms: ZnMnSi4O10, MgWSi4O10, ZnCuSi4O10, MgCrSi4O10

### SrNi9P5
Space group P6_3/mmc (No. 194), 30 atoms in the conventional cell
Cell: a = 6.496 Å, c = 10.698 Å
Sr ×2 at 0.0000 0.0000 0.5000; neighbours 6 P at 3.31 Å, 18 Ni at 3.47–3.52 Å
Ni ×12 at 0.0716 0.5358 0.6074; neighbours 4 P at 2.26–2.33 Å, 6 Ni at 2.44–3.05 Å, 2 Sr at 3.47 Å
Ni ×6 at 0.4061 0.2030 0.7500; neighbours 4 P at 2.14–2.49 Å, 6 Ni at 2.51–2.54 Å, 2 Sr at 3.52 Å
P ×6 at 0.6539 0.8270 0.7500; neighbours 6 Ni at 2.14–2.26 Å, 2 Sr at 3.31 Å
P ×4 at 0.6667 0.3333 0.5614; neighbours 9 Ni at 2.33–2.49 Å
Volume 195.4 Å³ per formula unit, formation energy -980 kJ/mol

### Co3FeO8
Space group P4_332 (No. 212), 48 atoms in the conventional cell
Cell: a = 7.872 Å
Fe ×4 at 0.6250 0.3750 0.8750; neighbours 6 O at 1.86 Å
Co ×12 at 0.6256 0.6244 0.1250; neighbours 6 O at 1.86–1.89 Å
O ×24 at 0.6145 0.6113 0.8869; neighbours 1 Fe at 1.86 Å, 2 Co at 1.88 Å
O ×8 at 0.6092 0.1092 0.3908; neighbours 3 Co at 1.86 Å
Volume 122.0 Å³ per formula unit, formation energy -1111 kJ/mol
Same arrangement of atoms: Mn3CrO8